Relaxed crystal structures (calculated, ±1.2 kcal/mol per atom)

### Sr2Cu3La6TiO16
Space group Cmmm (No. 65), 56 atoms in the conventional cell
Cell: a = 5.364 Å, b = 13.025 Å, c = 10.738 Å
Sr ×4 at 0.5000 0.3565 0.0000
La ×8 at 0.0000 0.3606 0.7440
La ×4 at 0.5000 0.3621 0.5000
Ti ×2 at 0.0000 0.5000 0.0000
Cu ×4 at 0.5000 0.5000 0.7515
Cu ×2 at 0.5000 0.0000 0.5000
O ×8 at 0.0000 0.1838 0.7407
O ×8 at 0.2550 0.0000 0.8739
O ×4 at 0.5000 0.1582 0.0000
O ×8 at 0.7496 0.5000 0.3750
O ×4 at 0.5000 0.1820 0.5000
Volume 375.1 Å³ per formula unit, formation energy −1949 kcal/mol

### K3SmP2O8
Space group P2_1/m (No. 11), 28 atoms in the conventional cell
Cell: a = 7.366 Å, b = 5.602 Å, c = 9.436 Å, β = 90.71 °
K ×2 at 0.5076 0.7500 0.6907
K ×2 at 0.3638 0.7500 0.0918
K ×2 at 0.2009 0.2500 0.5829
Sm ×2 at 0.0077 0.7500 0.7908
P ×2 at 0.1934 0.2500 0.9266
P ×2 at 0.7658 0.2500 0.5872
O ×2 at 0.5605 0.2500 0.6013
O ×4 at 0.1544 0.9739 0.3393
O ×2 at 0.2836 0.2500 0.0751
O ×2 at 0.9874 0.2500 0.9500
O ×4 at 0.7504 0.5256 0.1564
O ×2 at 0.1771 0.7500 0.5695
Volume 194.6 Å³ per formula unit, formation energy −942 kcal/mol

### GdPt2Si
Space group Pnma (No. 62), 16 atoms in the conventional cell
Cell: a = 7.359 Å, b = 6.895 Å, c = 5.468 Å
Gd ×4 at 0.4720 0.2500 0.3664
Si ×4 at 0.1216 0.2500 0.6362
Pt ×8 at 0.3218 0.0516 0.9073
Volume 69.4 Å³ per formula unit, formation energy −104 kcal/mol

### Li2MoP2O8
Space group P1 (No. 1), 13 atoms in the conventional cell
Cell: a = 4.801 Å, b = 4.839 Å, c = 6.347 Å, α = 88.50 °, β = 88.09 °, γ = 67.96 °
Li ×1 at 0.8329 0.8162 0.7141
Li ×1 at 0.5056 0.4872 0.4816
Mo ×1 at 0.4919 0.4995 0.0060
P ×1 at 0.8472 0.8535 0.2400
P ×1 at 0.1540 0.1554 0.7617
O ×1 at 0.7445 0.7458 0.4382
O ×1 at 0.2607 0.2513 0.9660
O ×1 at 0.2647 0.2674 0.5720
O ×1 at 0.1976 0.7294 0.2244
O ×1 at 0.8021 0.2716 0.7753
O ×1 at 0.7296 0.1969 0.2266
O ×1 at 0.2568 0.8090 0.7732
O ×1 at 0.7413 0.7456 0.0375
Volume 136.6 Å³ per formula unit, formation energy −713 kcal/mol

### Sr14Nb19O57
Space group P1 (No. 1), 90 atoms in the conventional cell
Cell: a = 3.977 Å, b = 3.977 Å, c = 75.925 Å, α = 90.09 °, β = 90.13 °, γ = 90.00 °
Sr: neighbours 12 O at 2.57–3.01 Å
Nb: neighbours 6 O at 1.80–2.24 Å
O: neighbours 2 Nb at 1.80–2.24 Å, 0 to 4 Sr at 2.57–3.01 Å
Volume 1200.7 Å³ per formula unit, formation energy −6407 kcal/mol

### Li2MnVO4
Space group P2/m (No. 10), 8 atoms in the conventional cell
Cell: a = 5.195 Å, b = 2.856 Å, c = 5.230 Å, β = 112.75 °
Li ×1 at 0.5000 0.0000 0.5000
Li ×1 at 0.5000 0.5000 0.0000
Mn ×1 at 0.0000 0.5000 0.5000
V ×1 at 0.0000 0.0000 0.0000
O ×2 at 0.2170 0.0000 0.7383
O ×2 at 0.2422 0.5000 0.2320
Volume 71.5 Å³ per formula unit, formation energy −433 kcal/mol

---

Relaxed crystal structures (±0.05 eV per atom)

Mn3O5F
Space group Pm (No. 6), 18 atoms in the conventional cell
Cell: a = 6.275 Å, b = 2.925 Å, c = 9.922 Å, β = 108.43 °
Mn ×1 at 0.9920 0.5000 0.9857; neighbours 4 O at 1.87–1.92 Å, 2 F at 2.03 Å
Mn ×1 at 0.8471 0.0000 0.6608; neighbours 4 O at 1.86–1.89 Å, 2 F at 2.00 Å
Mn ×1 at 0.4994 0.0000 0.0010; neighbours 6 O at 1.91 Å
Mn ×1 at 0.6658 0.5000 0.3322; neighbours 6 O at 1.89–1.93 Å
Mn ×1 at 0.3244 0.5000 0.6711; neighbours 5 O at 1.81–1.90 Å, 1 F at 1.95 Å
Mn ×1 at 0.1727 0.0000 0.3464; neighbours 5 O at 1.84–1.90 Å, 1 F at 1.99 Å
O ×1 at 0.9293 0.0000 0.8613; neighbours 3 Mn at 1.87–1.89 Å
O ×1 at 0.6944 0.5000 0.0007; neighbours 3 Mn at 1.91 Å
O ×1 at 0.3042 0.5000 0.0008; neighbours 3 Mn at 1.91 Å
O ×1 at 0.9753 0.5000 0.3373; neighbours 3 Mn at 1.90–1.93 Å
O ×1 at 0.7274 0.0000 0.4613; neighbours 3 Mn at 1.88–1.90 Å
O ×1 at 0.4002 0.0000 0.7974; neighbours 3 Mn at 1.89–1.92 Å
O ×1 at 0.2757 0.0000 0.5419; neighbours 3 Mn at 1.84–1.90 Å
O ×1 at 0.6023 0.0000 0.2044; neighbours 3 Mn at 1.89–1.91 Å
O ×1 at 0.3594 0.5000 0.3348; neighbours 3 Mn at 1.90–1.93 Å
O ×1 at 0.0327 0.5000 0.6634; neighbours 3 Mn at 1.81–1.86 Å
F ×1 at 0.6323 0.5000 0.6648; neighbours 3 Mn at 1.95–2.00 Å
F ×1 at 0.0655 0.0000 0.1348; neighbours 3 Mn at 1.99–2.03 Å
Volume 86.4 Å³ per formula unit, formation energy -17.65 eV per formula unit

Li6Zr6HCl18
Space group R-3 (No. 148), 93 atoms in the conventional cell
Cell: a = 15.774 Å, c = 8.791 Å
Li ×18 at 0.8394 0.2316 0.8263; neighbours 6 Cl at 2.40–2.75 Å
Zr ×18 at 0.2105 0.6503 0.8123; neighbours 1 H at 2.23 Å, 5 Cl at 2.54–2.68 Å
H ×3 at 0.6667 0.3333 0.3333; neighbours 6 Zr at 2.23 Å
Cl ×18 at 0.0191 0.8785 0.6674; neighbours 2 Zr at 2.56 Å, 2 Li at 2.62–2.75 Å
Cl ×18 at 0.0731 0.5085 0.6676; neighbours 2 Zr at 2.54 Å, 1 Li at 2.56 Å
Cl ×18 at 0.9334 0.3707 0.0016; neighbours 3 Li at 2.40–2.52 Å, 1 Zr at 2.68 Å
Volume 631.4 Å³ per formula unit, formation energy -59.85 eV per formula unit

KMgAs
Space group P4/nmm (No. 129), 6 atoms in the conventional cell, origin choice 2
Cell: a = 4.522 Å, c = 7.693 Å
K ×2 at 0.7500 0.7500 0.3586; neighbours 5 As at 3.44 Å, 4 Mg at 3.57 Å, 8 K at 3.87–4.52 Å
Mg ×2 at 0.7500 0.2500 0.0000; neighbours 4 As at 2.70 Å, 4 Mg at 3.20 Å, 4 K at 3.57 Å
As ×2 at 0.7500 0.7500 0.8076; neighbours 4 Mg at 2.70 Å, 5 K at 3.44 Å
Volume 78.6 Å³ per formula unit, formation energy -2.49 eV per formula unit